# Mixtures of solids and their lowest-energy products at 0 K (calculated, from a machine-learned potential)

Si3N4 + Ge3N4: no products of lower energy found
CsCl + V: no products of lower energy found
K2Se + EuSe: no products of lower energy found
Er2Te3 + Tb2Te3: no products of lower energy found
Tb2O3 + 2 Ho → 2 Tb + Ho2O3   -7 ± 3 kcal/mol
TiBr4 + AlBr3: no products of lower energy found
5 P2O5 + 25 Ca → 17 CaO + Ca5P8 + Ca3P2O8   -2047 ± 18 kcal/mol
Fe2O3 + Ag: no products of lower energy found


3 PbF4 + 4 Sc -> 3 Pb + 4 ScF3   -40.47 ± 0.4 eV
Rb2Se + Pu -> 2 Rb + PuSe   -0.08 ± 0.15 eV
RbF + Ru: no products of lower energy found


NbBr5 + WBr6: no products of lower energy found

Cr2O3 + BaO ⟶ BaCr2O4
Formation energies (kJ/mol): Cr2O3 -1133; BaO -553; BaCr2O4 -1759.
ΔE = 1×(-1759) − 1×(-1133) − 1×(-553) = -73 ± 11 kJ/mol

GeSe2 + Pm2Se3: no products of lower energy found

EuCl2 + ThCl4: no products of lower energy found

GeCl4 + 2 Ca ⟶ Ge + 2 CaCl2
Formation energies (kJ/mol): GeCl4 -547.4; Ca 0.0; Ge 0.0; CaCl2 -800.9.
ΔE = 1×(0.0) + 2×(-800.9) − 1×(-547.4) − 2×(0.0) ≈ -1054 ± 13 kJ/mol

RbBr + Co: no products of lower energy found